Mg6LaGa polymorphs (computed, ±1.2 kcal/mol)

A) Pm, 192.1 Å³ per formula unit, relative energy 0.0 kcal/mol
   La: 2 Ga at 3.17 Å, 12 Mg at 3.19–4.24 Å, 2 La at 4.84 Å
   Mg: 2 Ga at 2.90 Å, 8 Mg at 3.05–3.37 Å, 2 La at 3.44–4.24 Å
   Mg: 7 Mg at 2.99–3.39 Å, 2 La at 3.23–3.35 Å
   Mg: 9 Mg at 2.94–3.33 Å, 2 La at 3.19–3.35 Å
   Mg: 8 Mg at 3.05–3.29 Å, 1 Ga at 3.13 Å, 2 La at 3.43 Å
   Mg: 7 Mg at 2.94–3.52 Å, 1 Ga at 3.20 Å, 2 La at 3.33 Å
   Mg: 1 Ga at 3.19 Å, 9 Mg at 3.20–3.52 Å, 2 La at 3.53 Å
   Ga: 5 Mg at 2.90–3.20 Å, 2 La at 3.17 Å
B) Amm2, 195.2 Å³ per formula unit, relative energy 3.1 kcal/mol
   La: 2 Ga at 3.16 Å, 14 Mg at 3.27–4.06 Å, 2 La at 4.85 Å
   Mg: 8 Mg at 2.95–3.46 Å, 1 Ga at 2.99 Å, 2 La at 3.54–3.78 Å
   Mg: 2 Ga at 2.95 Å, 6 Mg at 3.01–3.24 Å, 2 La at 3.30 Å
   Mg: 8 Mg at 3.04–3.19 Å, 2 La at 3.27 Å
   Mg: 8 Mg at 3.18–3.46 Å, 2 Ga at 3.23 Å, 4 La at 4.06 Å
   Ga: 8 Mg at 2.95–3.23 Å, 2 La at 3.16 Å

* * *

Ca2Cu2LaGaO7 polymorphs (±8 kJ/mol)

A) P1, 164.0 Å³ per formula unit, relative energy 0.0 kJ/mol
   Ca: 7 to 8 O at 2.29–3.14 Å
   La: 8 to 9 O at 2.42–3.28 Å
   Ga: 4 O at 1.79–1.92 Å
   Cu: 5 O at 1.92–2.32 Å
   O: 0 to 2 Ga at 1.79–1.92 Å, 0 to 2 Cu at 1.92–2.32 Å, 0 to 2 La at 2.42–3.28 Å, 1 to 3 Ca at 2.29–3.14 Å
B) Ima2, 165.1 Å³ per formula unit, relative energy 7.3 kJ/mol
   Ca: 8 O at 2.29–3.14 Å
   La: 8 O at 2.45–2.57 Å
   Ga: 4 O at 1.81–1.91 Å
   Cu: 5 O at 1.93–2.18 Å
   O: 0 to 2 Ga at 1.81–1.91 Å, 2 to 3 Ca at 2.29–3.14 Å, 0 to 2 Cu at 1.93–2.18 Å, 0 to 2 La at 2.45–2.57 Å

* * *

Li5GaO4 polymorphs (±6 kJ/mol)

A) P4_22_12, 93.4 Å³ per formula unit, relative energy 176.3 kJ/mol; a = 6.331 Å, c = 4.662 Å
   Li: 4 O at 1.96–2.05 Å
   Ga: 4 O at 1.86 Å
   O: 1 Ga at 1.86 Å, 5 Li at 1.96–2.05 Å

B) Pbca, 93.5 Å³ per formula unit, relative energy 0.0 kJ/mol; a = 9.025 Å, b = 9.112 Å, c = 9.095 Å
   Li: 4 O at 1.89–2.17 Å
   Ga: 4 O at 1.83–1.87 Å
   O: 1 Ga at 1.83–1.87 Å, 5 Li at 1.89–2.17 Å

C) Pbca, 94.6 Å³ per formula unit, relative energy 34.2 kJ/mol; a = 8.945 Å, b = 9.449 Å, c = 8.955 Å
   Li: 4 O at 1.88–2.17 Å
   Ga: 4 O at 1.83–1.88 Å
   O: 1 Ga at 1.83–1.88 Å, 5 Li at 1.88–2.17 Å